## Crystal structures (computed, from a machine-learned potential, ±0.03 eV/atom)

CuGaCl4
Space group P-42c (No. 112), 12 atoms in the conventional cell
Cell: a = 5.330 Å, c = 10.193 Å
Ga ×2 at 0.5000 0.0000 0.2500; neighbours 4 Cl at 2.18 Å
Cu ×2 at 0.5000 0.5000 0.0000; neighbours 4 Cl at 2.34 Å
Cl ×8 at 0.2547 0.2316 0.1284; neighbours 1 Ga at 2.18 Å, 1 Cu at 2.34 Å
Volume 144.8 Å³ per formula unit, formation energy -1.192 eV/atom

K2CuGdCl6
Space group Fm-3m (No. 225), 40 atoms in the conventional cell
Cell: a = 10.267 Å
K ×8 at 0.7500 0.7500 0.2500; neighbours 12 Cl at 3.63 Å
Gd ×4 at 0.5000 0.5000 0.5000; neighbours 6 Cl at 2.63 Å
Cu ×4 at 0.5000 0.5000 0.0000; neighbours 6 Cl at 2.51 Å
Cl ×24 at 0.2558 0.5000 0.0000; neighbours 1 Cu at 2.51 Å, 1 Gd at 2.63 Å, 4 K at 3.63 Å
Volume 270.6 Å³ per formula unit, formation energy -2.058 eV/atom